Relaxed crystal structure (calculated, ±3 kJ/mol per atom)

CoNiV4O12
Space group C2 (No. 5), 36 atoms in the conventional cell
Cell: a = 9.892 Å, b = 8.879 Å, c = 5.764 Å, β = 111.18 °
V ×4; neighbours 4 O at 1.64–1.77 Å
V ×4; neighbours 4 O at 1.64–1.77 Å
Co ×2; neighbours 6 O at 2.02–2.15 Å
Ni ×2; neighbours 6 O at 2.01–2.09 Å
O ×4; neighbours 1 V at 1.69 Å, 1 Co at 2.08 Å, 1 Ni at 2.09 Å
O ×4; neighbours 1 V at 1.64 Å, 1 Co at 2.02 Å
O ×4; neighbours 1 V at 1.69 Å, 1 Ni at 2.07 Å, 1 Co at 2.15 Å
O ×4; neighbours 2 V at 1.76 Å
O ×4; neighbours 2 V at 1.76 Å
O ×4; neighbours 1 V at 1.64 Å, 1 Ni at 2.01 Å
Volume 236.0 Å³ per formula unit, formation energy -3669 kJ/mol